## Polymorphs of GaSi3 (calculated, ±3 kJ/mol)

1) Fm-3m, 62.2 Å³ per formula unit, energy above the lowest 86.7 kJ/mol; a = 6.289 Å
   Ga (0.000, 0.500, 0.000): 8 Si at 2.72 Å
   Si (0.750, 0.250, 0.250): 4 Ga at 2.72 Å
   Si (0.500, 0.000, 0.500): no near neighbours

2) Cm, 65.4 Å³ per formula unit, energy above the lowest 0.0 kJ/mol; a = 5.569 Å, b = 4.886 Å, c = 5.523 Å, β = 119.4 °
   Ga (0.558, 0.500, 0.947): 5 Si at 2.49–2.70 Å
   Si (0.093, 0.500, 0.454): 4 Si at 2.40–2.53 Å, 1 Ga at 2.68 Å
   Si (0.719, 0.500, 0.559): 4 Si at 2.42–2.53 Å, 1 Ga at 2.70 Å
   Si (0.130, 0.500, 0.039): 2 Si at 2.40–2.51 Å, 3 Ga at 2.49–2.68 Å


## Crystal structure (±0.03 eV/atom)

### Mg3Ga2Si3O12
Space group Ia-3d (No. 230), 160 atoms in the conventional cell
Cell: a = 11.536 Å
Mg ×24 at 0.8750 0.5000 0.2500
Ga ×16 at 0.2500 0.7500 0.7500
Si ×24 at 0.2500 0.8750 0.0000
O ×96 at 0.4463 0.6563 0.9665
Volume 191.9 Å³ per formula unit, formation energy -2.944 eV/atom


## Crystal structures

### CuGaSnSe4
Space group I-4 (No. 82), 14 atoms in the conventional cell
Cell: a = 5.556 Å, c = 10.981 Å
Ga ×2 at 0.0000 0.5000 0.7500
Cu ×2 at 0.5000 0.0000 0.7500
Sn ×2 at 0.0000 0.0000 0.0000
Se ×8 at 0.2730 0.2760 0.8778
Volume 169.5 Å³ per formula unit, formation energy -0.552 eV/atom
Same arrangement of atoms: CuInSnSe4

### MgTiTaP3O12
Space group R3c (No. 161), 108 atoms in the conventional cell
Cell: a = 8.708 Å, c = 20.446 Å
Mg ×6 at 0.6667 0.3333 0.3306
Ta ×6 at 0.6667 0.3333 0.9775
Ti ×6 at 0.6667 0.3333 0.1893
P ×18 at 0.6336 0.6693 0.9178
O ×18 at 0.4683 0.3409 0.0218
O ×18 at 0.8185 0.8320 0.9252
O ×18 at 0.6537 0.5028 0.9086
O ×18 at 0.1944 0.2035 0.8108
Volume 223.8 Å³ per formula unit, formation energy -2.770 eV/atom
Same arrangement of atoms: MgFeTiP3O12, AgZnTiP3O12, ZnFeTiP3O12, MgCoTiP3O12

### LiCoPO4
Space group P6_1 (No. 169), 168 atoms in the conventional cell
Cell: a = 9.571 Å, c = 22.403 Å
Li ×6 at 0.8234 0.7193 0.1115
Li ×6 at 0.7546 0.6592 0.7533
Li ×6 at 0.7544 0.6339 0.4293
Li ×6 at 0.6574 0.3464 0.5877
Co ×6 at 0.0199 0.0221 0.5511
Co ×6 at 0.5625 0.5369 0.8802
Co ×6 at 0.4731 0.4123 0.0268
Co ×6 at 0.4898 0.4352 0.6815
P ×6 at 0.7799 0.6908 0.6221
P ×6 at 0.7553 0.6805 0.3009
P ×6 at 0.8025 0.6623 0.9723
P ×6 at 0.6603 0.3649 0.1242
O ×6 at 0.8086 0.7561 0.9158
O ×6 at 0.9179 0.8468 0.3053
O ×6 at 0.6739 0.6622 0.6771
O ×6 at 0.9732 0.8296 0.7613
O ×6 at 0.7925 0.7563 0.0259
O ×6 at 0.6594 0.6534 0.3579
O ×6 at 0.9316 0.6873 0.6400
O ×6 at 0.6534 0.5217 0.1305
O ×6 at 0.6753 0.5557 0.5777
O ×6 at 0.9677 0.6624 0.4140
O ×6 at 0.9403 0.6262 0.9762
O ×6 at 0.6438 0.4967 0.9653
O ×6 at 0.7942 0.5446 0.2929
O ×6 at 0.5859 0.4225 0.4449
O ×6 at 0.7209 0.4467 0.7360
O ×6 at 0.6676 0.4064 0.8463
Volume 74.0 Å³ per formula unit, formation energy -2.251 eV/atom


## Polymorphs of Mg6GaSn (±7 meV/atom)

a) Amm2, 173.4 Å³ per formula unit, energy above the lowest 2 meV/atom; a = 5.182 Å, b = 6.157 Å, c = 10.871 Å
   Mg (0.500, 0.745, 0.091): 8 Mg at 3.02–3.24 Å, 2 Ga at 3.06 Å, 2 Sn at 3.12 Å
   Mg (0.500, 0.000, 0.336): 2 Sn at 3.08 Å, 10 Mg at 3.09–3.18 Å
   Mg (0.000, 0.251, 0.412): 2 Ga at 3.01–3.24 Å, 8 Mg at 3.07–3.24 Å, 2 Sn at 3.10 Å
   Mg (0.000, 0.000, 0.166): 2 Ga at 3.08 Å, 10 Mg at 3.09–3.18 Å
   Ga (0.000, 0.500, 0.149): 10 Mg at 3.01–3.24 Å
   Sn (0.500, 0.500, 0.342): 10 Mg at 3.08–3.13 Å
b) Amm2, 173.2 Å³ per formula unit, energy above the lowest 0 meV/atom; a = 5.013 Å, b = 6.496 Å, c = 10.639 Å
   Mg (0.500, 0.250, 0.086): 2 Ga at 3.09–3.14 Å, 8 Mg at 3.10–3.25 Å, 2 Sn at 3.12 Å
   Mg (0.000, 0.258, 0.914): 8 Mg at 3.07–3.35 Å, 2 Ga at 3.08 Å, 2 Sn at 3.13 Å
   Mg (0.000, 0.500, 0.165): 2 Sn at 3.10 Å, 10 Mg at 3.10–3.25 Å
   Mg (0.000, 0.500, 0.666): 10 Mg at 3.07–3.25 Å, 2 Ga at 3.07 Å
   Ga (0.500, 0.500, 0.833): 10 Mg at 3.07–3.14 Å, 2 Sn at 3.25 Å
   Sn (0.500, 0.500, 0.336): 10 Mg at 3.10–3.13 Å, 2 Ga at 3.25 Å